Relaxed crystal structures (calculated, ±3 kJ/mol per atom)

SnS
Space group Cmcm (No. 63), 8 atoms in the conventional cell
Cell: a = 3.678 Å, b = 11.128 Å, c = 5.631 Å
Sn ×4 at 0.0000 0.3557 0.2500
S ×4 at 0.5000 0.1951 0.2500
Volume 57.6 Å³ per formula unit, formation energy -80 kJ/mol

---

SnS
Space group Cmcm (No. 63), 8 atoms in the conventional cell
Cell: a = 4.041 Å, b = 11.377 Å, c = 4.051 Å
Sn ×4 at 0.0000 0.3754 0.2500
S ×4 at 0.0000 0.1498 0.2500
Volume 46.6 Å³ per formula unit, formation energy -98 kJ/mol

---

Sn3S
Space group Fm-3m (No. 225), 16 atoms in the conventional cell
Cell: a = 7.201 Å
Sn ×8 at 0.2500 0.7500 0.2500
Sn ×4 at 0.0000 0.0000 0.0000
S ×4 at 0.0000 0.5000 0.0000
Volume 93.4 Å³ per formula unit, formation energy 29 kJ/mol

---

Sr3Sn2S7
Space group Pbam (No. 55), 24 atoms in the conventional cell
Cell: a = 11.421 Å, b = 12.677 Å, c = 3.956 Å
Sr ×4 at 0.1146 0.1506 0.5000
Sr ×2 at 0.0000 0.5000 0.5000
Sn ×4 at 0.2819 0.3952 0.0000
S ×4 at 0.3513 0.2972 0.5000
S ×4 at 0.0820 0.3240 0.0000
S ×4 at 0.2964 0.0694 0.0000
S ×2 at 0.0000 0.0000 0.0000
Volume 286.4 Å³ per formula unit, formation energy -1756 kJ/mol

---

SrSnS3
Space group Pnma (No. 62), 20 atoms in the conventional cell
Cell: a = 8.215 Å, b = 3.850 Å, c = 14.026 Å
Sr ×4 at 0.4217 0.2500 0.6763
Sn ×4 at 0.1724 0.2500 0.4414
S ×4 at 0.0276 0.2500 0.6048
S ×4 at 0.1523 0.2500 0.0045
S ×4 at 0.2985 0.2500 0.2842
Volume 110.9 Å³ per formula unit, formation energy -641 kJ/mol

---

SnTaS2
Space group P6_3/mmc (No. 194), 8 atoms in the conventional cell
Cell: a = 3.295 Å, c = 17.383 Å
Ta ×2 at 0.6667 0.3333 0.7500
Sn ×2 at 0.0000 0.0000 0.0000
S ×4 at 0.0000 0.0000 0.3397
Volume 81.7 Å³ per formula unit, formation energy -376 kJ/mol

---

Ti3Sn5S12
Space group Pm (No. 6), 20 atoms in the conventional cell
Cell: a = 8.892 Å, b = 3.586 Å, c = 13.470 Å, β = 90.43 °
Ti ×1 at 0.1639 0.0000 0.0488
Ti ×1 at 0.3265 0.5000 0.5596
Ti ×1 at 0.8444 0.5000 0.9524
Sn ×1 at 0.9714 0.5000 0.3219
Sn ×1 at 0.4674 0.5000 0.1626
Sn ×1 at 0.0294 0.0000 0.6736
Sn ×1 at 0.5427 0.0000 0.8273
Sn ×1 at 0.6543 0.0000 0.4488
S ×1 at 0.8344 0.5000 0.5068
S ×1 at 0.3246 0.5000 0.9878
S ×1 at 0.1694 0.0000 0.4969
S ×1 at 0.6798 0.0000 0.0087
S ×1 at 0.7704 0.0000 0.2781
S ×1 at 0.2706 0.0000 0.2106
S ×1 at 0.2303 0.5000 0.7209
S ×1 at 0.7409 0.5000 0.7863
S ×1 at 0.4687 0.5000 0.3972
S ×1 at 0.9919 0.5000 0.1049
S ×1 at 0.5056 0.0000 0.6110
S ×1 at 0.0134 0.0000 0.8958
Volume 429.5 Å³ per formula unit, formation energy -1786 kJ/mol

---

Tl2Sn2S3
Space group C2/c (No. 15), 28 atoms in the conventional cell
Cell: a = 14.103 Å, b = 7.869 Å, c = 6.989 Å, β = 106.05 °
Tl ×8 at 0.3821 0.3939 0.4847
Sn ×8 at 0.3796 0.8659 0.5399
S ×8 at 0.2728 0.0818 0.3118
S ×4 at 0.5000 0.9149 0.2500
Volume 186.3 Å³ per formula unit, formation energy -290 kJ/mol